Crystal structures (calculated, from a machine-learned potential, ±5 kJ/mol per atom)

Rb3NdCl6
Space group Fm-3m (No. 225), 40 atoms in the conventional cell
Cell: a = 11.432 Å
Rb ×8 at 0.7500 0.2500 0.2500
Rb ×4 at 0.5000 0.5000 0.5000
Nd ×4 at 0.5000 0.0000 0.5000
Cl ×24 at 0.2350 0.5000 0.5000
Volume 373.5 Å³ per formula unit, formation energy -2277 kJ/mol

---

Fe5TiO8
Space group P-1 (No. 2), 70 atoms in the conventional cell
Cell: a = 5.948 Å, b = 5.948 Å, c = 24.516 Å, α = 83.08 °, β = 83.05 °, γ = 60.04 °
Ti ×2 at 0.0934 0.1084 0.2011
Ti ×1 at 0.5000 0.0000 0.0000
Ti ×2 at 0.7003 0.6990 0.4001
Fe ×2 at 0.0194 0.5210 0.9258
Fe ×2 at 0.7000 0.1964 0.9003
Fe ×2 at 0.6197 0.1303 0.1259
Fe ×1 at 0.0000 0.0000 0.0000
Fe ×2 at 0.2193 0.7357 0.3255
Fe ×1 at 0.5000 0.5000 0.0000
Fe ×2 at 0.5999 0.5977 0.1996
Fe ×2 at 0.9002 0.4001 0.2998
Fe ×2 at 0.1028 0.6009 0.1992
Fe ×2 at 0.8191 0.3360 0.5259
Fe ×2 at 0.1998 0.2000 0.3999
Fe ×2 at 0.5812 0.0604 0.2744
Fe ×2 at 0.7000 0.1999 0.3999
Fe ×1 at 0.5000 0.0000 0.5000
O ×2 at 0.3570 0.3286 0.9524
O ×2 at 0.6402 0.1419 0.0476
O ×2 at 0.8399 0.3386 0.9512
O ×2 at 0.8297 0.8568 0.9532
O ×2 at 0.9577 0.9620 0.1524
O ×2 at 0.4260 0.9580 0.1526
O ×2 at 0.2401 0.7727 0.2474
O ×2 at 0.4419 0.4655 0.1514
O ×2 at 0.7631 0.7262 0.2478
O ×2 at 0.5558 0.5610 0.3526
O ×2 at 0.7675 0.2381 0.2474
O ×2 at 0.9594 0.4306 0.1521
O ×2 at 0.8405 0.3711 0.4478
O ×2 at 0.0303 0.5612 0.3527
O ×2 at 0.0381 0.0722 0.3514
O ×2 at 0.2454 0.2393 0.2471
O ×2 at 0.3620 0.3277 0.4483
O ×2 at 0.1556 0.1611 0.5529
O ×2 at 0.3697 0.8387 0.4471
O ×2 at 0.5594 0.0279 0.3523
Volume 148.8 Å³ per formula unit, formation energy -2624 kJ/mol

---

SiSb3
Space group Cc (No. 9), 16 atoms in the conventional cell
Cell: a = 5.803 Å, b = 11.666 Å, c = 6.120 Å, β = 90.21 °
Si ×4 at 0.9956 0.6228 0.7782
Sb ×4 at 0.4982 0.6371 0.2712
Sb ×4 at 0.4997 0.3756 0.2415
Sb ×4 at 0.9986 0.6109 0.2093
Volume 103.6 Å³ per formula unit, formation energy 83 kJ/mol